Relaxed crystal structure (calculated, from a machine-learned potential, ±0.05 eV per atom)

### FeN
Space group F-43m (No. 216), 8 atoms in the conventional cell
Cell: a = 4.251 Å
Fe ×4 at 0.5000 0.5000 0.5000; neighbours 4 N at 1.84 Å
N ×4 at 0.7500 0.2500 0.2500; neighbours 4 Fe at 1.84 Å
Volume 19.2 Å³ per formula unit, formation energy 0.10 eV per formula unit